Crystal structures of LaAg3Al2 (calculated, machine-learned potential, ±4 kJ/mol)

a) Cmmm, 118.7 Å³ per formula unit, relative energy 0.0 kJ/mol
   La: 10 Ag at 3.15–3.53 Å, 8 Al at 3.58 Å, 2 La at 4.48 Å
   Al: 6 Ag at 2.72–2.79 Å, 2 Al at 2.72 Å, 4 La at 3.58 Å
   Ag: 4 Al at 2.72 Å, 5 Ag at 2.82–3.43 Å, 3 La at 3.15–3.22 Å
   Ag: 4 Al at 2.79 Å, 4 Ag at 2.82 Å, 4 La at 3.53 Å
b) P6/mmm, 119.6 Å³ per formula unit, relative energy 45.2 kJ/mol
   La: 6 Al at 3.30 Å, 12 Ag at 3.55 Å, 2 La at 4.22 Å
   Al: 6 Ag at 2.68 Å, 3 La at 3.30 Å
   Ag: 4 Al at 2.68 Å, 4 Ag at 2.86 Å, 4 La at 3.55 Å

* * *

Relaxed crystal structures (±0.7 kcal/mol per atom)

### AgLaP4O12
Space group P2_1/c (No. 14), 72 atoms in the conventional cell
Cell: a = 7.274 Å, b = 13.129 Å, c = 12.336 Å, β = 125.64 °
La ×4 at 0.9616 0.2861 0.9757
Ag ×4 at 0.4323 0.7223 0.9322
P ×4 at 0.3802 0.1135 0.2626
P ×4 at 0.5067 0.9024 0.2538
P ×4 at 0.9265 0.4129 0.6942
P ×4 at 0.1631 0.1276 0.8080
O ×4 at 0.3078 0.1004 0.6010
O ×4 at 0.6934 0.1644 0.7939
O ×4 at 0.4048 0.3792 0.3347
O ×4 at 0.1429 0.6055 0.2157
O ×4 at 0.1546 0.8410 0.9184
O ×4 at 0.8493 0.5238 0.6297
O ×4 at 0.1952 0.0778 0.2847
O ×4 at 0.5830 0.9852 0.7960
O ×4 at 0.8183 0.7116 0.6050
O ×4 at 0.5873 0.3605 0.8965
O ×4 at 0.0187 0.8686 0.3371
O ×4 at 0.2866 0.3081 0.6568
Volume 239.4 Å³ per formula unit, formation energy -1072 kcal/mol

---

### AgLaSO
Space group P4/nmm (No. 129), 8 atoms in the conventional cell, origin choice 2
Cell: a = 4.047 Å, c = 8.947 Å
La ×2 at 0.2500 0.2500 0.8627
Ag ×2 at 0.7500 0.2500 0.5000
S ×2 at 0.2500 0.2500 0.3075
O ×2 at 0.2500 0.7500 0.0000
Volume 73.2 Å³ per formula unit, formation energy -206 kcal/mol

* * *

Relaxed crystal structure

AgLa5S8
Space group I-4 (No. 82), 28 atoms in the conventional cell
Cell: a = 8.620 Å, c = 8.709 Å
La ×8; neighbours 8 S at 2.87–3.17 Å
La ×2; neighbours 8 S at 2.89–3.06 Å
Ag ×2; neighbours 8 S at 2.86–3.21 Å
S ×8; neighbours 5 La at 2.87–3.11 Å, 1 Ag at 3.21 Å
S ×8; neighbours 1 Ag at 2.86 Å, 5 La at 2.89–3.17 Å
Volume 323.5 Å³ per formula unit, formation energy -719 kcal/mol

* * *

Isostructural AgLa3RS7, R = Si, Ge and Sn, P6_3 (No. 173) (±0.03 eV per atom)

| compound | a (Å) | c (Å) | volume per formula unit (Å³) | formation energy from the elements (eV per formula unit) |
| --- | --- | --- | --- | --- |
| AgLa3SiS7 | 10.390 | 5.769 | 269.7 | -22.30 |
| AgLa3GeS7 | 10.395 | 5.823 | 272.5 | -21.19 |
| AgLa3SnS7 | 10.389 | 5.963 | 278.7 | -21.04 |

* * *

Isostructural La2AgX, X = Zn, Cd and Hg, Fm-3m (No. 225) (±0.05 eV/atom)

La2AgZn: a 7.547 Å; volume per formula unit 107.5 Å³; X–La distance 3.27 Å; formation energy from the elements -0.243 eV/atom. La2AgCd: a 7.695 Å; volume per formula unit 113.9 Å³; X–La distance 3.33 Å; formation energy from the elements -0.255 eV/atom. La2AgHg: a 7.648 Å; volume per formula unit 111.8 Å³; X–La distance 3.31 Å; formation energy from the elements -0.410 eV/atom.

* * *

Crystal structures of AgLaO2 (±3 kJ/mol)

A) P6_3/mmc, 77.0 Å³ per formula unit, relative energy 0.0 kJ/mol
   La: 6 O at 2.43 Å
   Ag: 2 O at 2.04 Å
   O: 1 Ag at 2.04 Å, 3 La at 2.43 Å
B) R-3m, 77.0 Å³ per formula unit, relative energy 0.0 kJ/mol
   La: 6 O at 2.43 Å
   Ag: 2 O at 2.04 Å
   O: 1 Ag at 2.04 Å, 3 La at 2.43 Å

* * *

Crystal structures of La3Ag (±0.6 kcal/mol)

a) Pm-3m, 123.9 Å³ per formula unit, relative energy 1.2 kcal/mol; a = 4.985 Å
   La (0.000, 0.500, 0.500): 14 La at 3.53–4.99 Å, 4 Ag at 3.53 Å
   Ag (0.000, 0.000, 0.000): 12 La at 3.53 Å
b) P6_3/mmc, 122.3 Å³ per formula unit, relative energy 0.0 kcal/mol; a = 7.224 Å, c = 5.412 Å
   La (0.355, 0.177, 0.750): 4 Ag at 3.34–3.61 Å, 12 La at 3.38–4.87 Å
   Ag (0.667, 0.333, 0.250): 12 La at 3.34–3.61 Å

* * *

Crystal structures of LiAg (±0.3 kcal/mol)

1) I4_1/amd, 32.6 Å³ per formula unit, energy above the lowest 0.8 kcal/mol
   Li: 4 Li at 2.77 Å, 10 Ag at 2.77–3.28 Å
   Ag: 10 Li at 2.77–3.28 Å, 4 Ag at 2.77 Å
2) Pm-3m, 30.8 Å³ per formula unit, energy above the lowest 0.0 kcal/mol
   Li: 8 Ag at 2.71 Å, 6 Li at 3.13 Å
   Ag: 8 Li at 2.71 Å, 6 Ag at 3.13 Å

* * *

Crystal structures of Li3Ag (±3 kJ/mol)

a) P6_3/mmc, 67.2 Å³ per formula unit, relative energy 1.7 kJ/mol; a = 5.769 Å, c = 4.665 Å
   Li (0.172, 0.344, 0.250): 8 Li at 2.79–2.98 Å, 4 Ag at 2.84–2.88 Å
   Ag (0.333, 0.667, 0.750): 12 Li at 2.84–2.88 Å
b) I4/mmm, 66.4 Å³ per formula unit, relative energy 0.1 kJ/mol; a = 4.164 Å, c = 7.656 Å
   Li (0.000, 0.500, 0.750): 4 Ag at 2.83 Å, 8 Li at 2.83–2.94 Å
   Li (0.500, 0.500, 0.000): 8 Li at 2.83 Å, 4 Ag at 2.94 Å
   Ag (0.000, 0.000, 0.000): 12 Li at 2.83–2.94 Å
c) Fm-3m, 66.5 Å³ per formula unit, relative energy 0.0 kJ/mol; a = 6.432 Å
   Li (0.750, 0.250, 0.750): 4 Ag at 2.79 Å, 4 Li at 2.79 Å
   Li (0.000, 0.500, 0.000): 8 Li at 2.79 Å, 6 Ag at 3.22 Å
   Ag (0.000, 0.000, 0.000): 14 Li at 2.79–3.22 Å

* * *

Crystal structures of LiAg3 (±0.6 kcal/mol)

A) P6_3/mmc, 64.8 Å³ per formula unit, relative energy 0.7 kcal/mol; a = 5.663 Å, c = 4.664 Å
   Li (0.333, 0.667, 0.750): 12 Ag at 2.83 Å
   Ag (0.168, 0.336, 0.250): 8 Ag at 2.81–2.85 Å, 4 Li at 2.83 Å

B) Pm-3m, 64.6 Å³ per formula unit, relative energy 0.6 kcal/mol; a = 4.012 Å
   Li (0.500, 0.500, 0.500): 12 Ag at 2.84 Å
   Ag (0.500, 0.000, 0.000): 4 Li at 2.84 Å, 8 Ag at 2.84 Å

C) I4/mmm, 64.8 Å³ per formula unit, relative energy 0.0 kcal/mol; a = 4.008 Å, c = 8.062 Å
   Li (0.000, 0.000, 0.000): 12 Ag at 2.83 Å
   Ag (0.000, 0.500, 0.250): 8 Ag at 2.83 Å, 4 Li at 2.84 Å
   Ag (0.500, 0.500, 0.000): 4 Li at 2.83 Å, 8 Ag at 2.84 Å